# Crystal structures (calculated, ±0.05 eV/atom)

### C3H12B10O2
Space group P2_1/c (No. 14), 108 atoms in the conventional cell
Cell: a = 6.838 Å, b = 11.849 Å, c = 12.715 Å, β = 103.96 °
B ×4; neighbours 1 H at 1.18 Å, 2 C at 1.71 Å, 3 B at 1.76–1.78 Å
B ×4; neighbours 1 H at 1.18 Å, 1 C at 1.70 Å, 4 B at 1.77 Å
B ×4; neighbours 1 H at 1.18 Å, 1 C at 1.70 Å, 4 B at 1.77 Å
B ×4; neighbours 1 H at 1.18 Å, 2 C at 1.71 Å, 3 B at 1.75–1.78 Å
B ×4; neighbours 1 H at 1.18 Å, 1 C at 1.69 Å, 4 B at 1.77 Å
B ×4; neighbours 1 H at 1.18 Å, 5 B at 1.76–1.79 Å
B ×4; neighbours 1 H at 1.19 Å, 5 B at 1.77 Å
B ×4; neighbours 1 H at 1.18 Å, 5 B at 1.75–1.79 Å
B ×4; neighbours 1 H at 1.18 Å, 1 C at 1.68 Å, 4 B at 1.77 Å
B ×4; neighbours 1 H at 1.18 Å, 5 B at 1.77–1.79 Å
H ×4; neighbours 1 C at 1.08 Å
H ×4; neighbours 1 B at 1.18 Å
H ×4; neighbours 1 B at 1.18 Å
H ×4; neighbours 1 B at 1.18 Å
H ×4; neighbours 1 B at 1.18 Å
H ×4; neighbours 1 B at 1.18 Å
H ×4; neighbours 1 B at 1.18 Å
H ×4; neighbours 1 B at 1.19 Å
H ×4; neighbours 1 B at 1.18 Å
H ×4; neighbours 1 B at 1.18 Å
H ×4; neighbours 1 B at 1.18 Å
H ×4; neighbours 1 O at 0.99 Å
C ×4; neighbours 2 C at 1.51–1.62 Å, 4 B at 1.70–1.72 Å
C ×4; neighbours 1 H at 1.08 Å, 1 C at 1.62 Å, 4 B at 1.68–1.71 Å
C ×4; neighbours 2 O at 1.22–1.30 Å, 1 C at 1.51 Å
O ×4; neighbours 1 H at 0.99 Å, 1 C at 1.30 Å
O ×4; neighbours 1 C at 1.22 Å
Volume 249.9 Å³ per formula unit, formation energy -0.260 eV/atom

### Mg9Si5
Space group P1 (No. 1), 28 atoms in the conventional cell
Cell: a = 7.074 Å, b = 7.096 Å, c = 12.756 Å, α = 82.86 °, β = 81.48 °, γ = 60.64 °
Mg ×1; neighbours 4 Si at 2.66–2.94 Å, 7 Mg at 3.02–3.28 Å
Mg ×1; neighbours 4 Si at 2.66–3.04 Å, 4 Mg at 2.74–3.43 Å
Mg ×1; neighbours 4 Si at 2.61–2.73 Å, 6 Mg at 2.74–3.22 Å
Mg ×1; neighbours 4 Si at 2.67–2.81 Å, 6 Mg at 2.85–3.18 Å
Mg ×1; neighbours 5 Si at 2.65–2.79 Å, 6 Mg at 3.07–3.25 Å
Mg ×1; neighbours 4 Si at 2.76–2.96 Å, 5 Mg at 3.00–3.43 Å
Mg ×1; neighbours 5 Si at 2.83–3.04 Å, 6 Mg at 3.08–3.23 Å
Mg ×1; neighbours 4 Si at 2.65–2.74 Å, 8 Mg at 3.14–3.25 Å
Mg ×1; neighbours 5 Si at 2.75–3.08 Å, 6 Mg at 3.14–3.30 Å
Mg ×1; neighbours 4 Si at 2.67–2.76 Å, 8 Mg at 3.13–3.29 Å
Mg ×1; neighbours 5 Si at 2.75–3.01 Å, 6 Mg at 3.14–3.24 Å
Mg ×1; neighbours 4 Si at 2.67–2.73 Å, 8 Mg at 3.10–3.27 Å
Mg ×1; neighbours 4 Si at 2.67–2.79 Å, 6 Mg at 2.85–3.21 Å
Mg ×1; neighbours 5 Si at 2.86–3.15 Å, 6 Mg at 3.11–3.29 Å
Mg ×1; neighbours 4 Si at 2.66–3.01 Å, 7 Mg at 2.98–3.32 Å
Mg ×1; neighbours 5 Si at 2.88–3.06 Å, 6 Mg at 3.08–3.29 Å
Mg ×1; neighbours 4 Si at 2.64–2.73 Å, 7 Mg at 3.00–3.32 Å
Mg ×1; neighbours 4 Si at 2.81–2.90 Å, 6 Mg at 3.11–3.28 Å
Si ×1; neighbours 9 Mg at 2.67–3.08 Å
Si ×1; neighbours 8 Mg at 2.64–2.94 Å
Si ×1; neighbours 2 Si at 2.45–2.55 Å, 5 Mg at 2.67–3.01 Å
Si ×1; neighbours 1 Si at 2.55 Å, 6 Mg at 2.66–3.15 Å
Si ×1; neighbours 9 Mg at 2.67–2.94 Å
Si ×1; neighbours 8 Mg at 2.65–2.98 Å
Si ×1; neighbours 9 Mg at 2.65–3.06 Å
Si ×1; neighbours 9 Mg at 2.61–2.95 Å
Si ×1; neighbours 1 Si at 2.45 Å, 7 Mg at 2.69–2.96 Å
Si ×1; neighbours 8 Mg at 2.64–2.85 Å
Volume 275.4 Å³ per formula unit, formation energy -0.063 eV/atom

### RbCdAuS2
Space group Pcca (No. 54), 20 atoms in the conventional cell
Cell: a = 13.701 Å, b = 5.632 Å, c = 6.852 Å
Rb ×4; neighbours 6 S at 3.37–3.49 Å
Cd ×4; neighbours 4 S at 2.58 Å
Au ×4; neighbours 2 S at 2.31 Å
S ×8; neighbours 1 Au at 2.31 Å, 2 Cd at 2.58 Å, 3 Rb at 3.37–3.49 Å
Volume 132.2 Å³ per formula unit, formation energy -0.793 eV/atom

### CdTl3
Space group Pm-3m (No. 221), 4 atoms in the conventional cell
Cell: a = 4.701 Å
Tl ×3; neighbours 4 Cd at 3.32 Å, 8 Tl at 3.32 Å
Cd ×1; neighbours 12 Tl at 3.32 Å
Volume 103.9 Å³ per formula unit, formation energy 0.044 eV/atom

### Ba2MgTi2O6
Space group I4mm (No. 107), 22 atoms in the conventional cell
Cell: a = 5.624 Å, c = 10.595 Å
Ba ×2; neighbours 8 O at 2.82–2.91 Å
Ba ×2; neighbours 8 O at 2.70–3.05 Å
Mg ×2; neighbours 4 O at 1.95 Å
Ti ×4; neighbours 5 O at 1.82–2.05 Å
O ×8; neighbours 1 Mg at 1.95 Å, 2 Ti at 2.05 Å, 2 Ba at 2.70–2.91 Å
O ×4; neighbours 1 Ti at 1.82 Å, 4 Ba at 2.82–3.05 Å
Volume 167.6 Å³ per formula unit, formation energy -2.933 eV/atom

### Ba2TbWO6
Space group C2/m (No. 12), 20 atoms in the conventional cell
Cell: a = 10.288 Å, b = 5.938 Å, c = 5.945 Å, β = 125.29 °
Ba ×4; neighbours 12 O at 2.88–3.07 Å
Tb ×2; neighbours 6 O at 2.24 Å
W ×2; neighbours 6 O at 1.96 Å
O ×4; neighbours 1 W at 1.96 Å, 1 Tb at 2.24 Å, 4 Ba at 2.88–3.07 Å
O ×8; neighbours 1 W at 1.97 Å, 1 Tb at 2.24 Å, 4 Ba at 2.92–3.02 Å
Volume 148.2 Å³ per formula unit, formation energy -3.122 eV/atom

### Li2Fe3F8
Space group Cmce (No. 64), 52 atoms in the conventional cell
Cell: a = 6.258 Å, b = 11.630 Å, c = 8.434 Å
Li ×8; neighbours 4 F at 1.82–1.94 Å
Fe ×8; neighbours 6 F at 2.01–2.18 Å
Fe ×4; neighbours 6 F at 2.06–2.09 Å
F ×16; neighbours 1 Li at 1.90 Å, 2 Fe at 2.01–2.06 Å
F ×8; neighbours 1 Li at 1.94 Å, 3 Fe at 2.09–2.18 Å
F ×8; neighbours 1 Li at 1.82 Å, 2 Fe at 2.03 Å
Volume 153.5 Å³ per formula unit, formation energy -2.642 eV/atom

### PrCoSb2
Space group P4/nmm (No. 129), 8 atoms in the conventional cell
Cell: a = 4.319 Å, c = 9.819 Å
Pr ×2; neighbours 9 Sb at 3.23–3.75 Å, 4 Co at 3.23 Å, 4 Pr at 4.32 Å
Co ×2; neighbours 4 Sb at 2.55 Å, 4 Co at 3.05 Å, 4 Pr at 3.23 Å
Sb ×2; neighbours 4 Sb at 3.05 Å, 4 Pr at 3.31 Å
Sb ×2; neighbours 4 Co at 2.55 Å, 5 Pr at 3.23–3.75 Å
Volume 91.6 Å³ per formula unit, formation energy -0.792 eV/atom